# Crystal structures (calculated, machine-learned potential, ±0.03 eV per atom)

Na3LaTaSi2PO12
Space group P1 (No. 1), 40 atoms in the conventional cell
Cell: a = 8.953 Å, b = 8.985 Å, c = 9.067 Å, α = 90.29 °, β = 118.68 °, γ = 118.93 °
Na ×1; neighbours 4 O at 2.24–2.36 Å
Na ×1; neighbours 5 O at 2.22–2.97 Å
Na ×1; neighbours 7 O at 2.27–2.84 Å
Na ×1; neighbours 7 O at 2.33–2.78 Å
Na ×1; neighbours 8 O at 2.37–2.92 Å
Na ×1; neighbours 7 O at 2.19–2.97 Å
La ×1; neighbours 7 O at 2.23–3.38 Å
La ×1; neighbours 7 O at 2.23–3.14 Å
Ta ×1; neighbours 6 O at 1.95–2.02 Å
Ta ×1; neighbours 6 O at 1.92–2.06 Å
Si ×1; neighbours 4 O at 1.58–1.68 Å
Si ×1; neighbours 4 O at 1.59–1.68 Å
Si ×1; neighbours 4 O at 1.58–1.71 Å
Si ×1; neighbours 4 O at 1.58–1.68 Å
P ×1; neighbours 4 O at 1.50–1.58 Å
P ×1; neighbours 4 O at 1.49–1.58 Å
O ×1; neighbours 1 P at 1.51 Å, 1 Na at 2.41 Å, 1 La at 2.47 Å
O ×1; neighbours 1 Si at 1.58 Å, 1 La at 2.25 Å, 2 Na at 2.44–2.53 Å
O ×1; neighbours 1 Si at 1.59 Å, 1 La at 2.23 Å, 1 Na at 2.29 Å
O ×1; neighbours 1 Si at 1.58 Å, 1 La at 2.23 Å, 2 Na at 2.33–2.92 Å
O ×1; neighbours 1 P at 1.49 Å, 1 Na at 2.37 Å, 1 La at 2.40 Å
O ×1; neighbours 1 Si at 1.61 Å, 2 Na at 2.34–2.39 Å, 1 La at 2.53 Å
O ×1; neighbours 1 Si at 1.66 Å, 1 Ta at 1.95 Å, 1 La at 3.14 Å
O ×1; neighbours 1 Si at 1.71 Å, 1 Ta at 1.96 Å, 2 Na at 2.78–2.97 Å
O ×1; neighbours 1 P at 1.58 Å, 1 Ta at 2.01 Å, 1 Na at 2.34 Å
O ×1; neighbours 1 Si at 1.68 Å, 1 Ta at 1.99 Å, 2 Na at 2.37–2.62 Å
O ×1; neighbours 1 Si at 1.68 Å, 1 Ta at 1.92 Å, 1 Na at 2.84 Å
O ×1; neighbours 1 P at 1.58 Å, 1 Ta at 2.01 Å, 1 Na at 2.62 Å, 1 La at 3.38 Å
O ×1; neighbours 1 Si at 1.58 Å, 2 Na at 2.19–2.41 Å, 1 La at 2.55 Å
O ×1; neighbours 1 Si at 1.60 Å, 2 Na at 2.36–2.62 Å, 1 La at 2.37 Å
O ×1; neighbours 1 P at 1.50 Å, 1 Na at 2.37 Å, 1 La at 2.43 Å
O ×1; neighbours 1 Si at 1.59 Å, 1 La at 2.33 Å, 2 Na at 2.36–2.53 Å
O ×1; neighbours 1 Si at 1.61 Å, 3 Na at 2.28–2.42 Å, 1 La at 2.52 Å
O ×1; neighbours 1 P at 1.50 Å, 1 Na at 2.27 Å, 1 La at 2.46 Å
O ×1; neighbours 1 P at 1.55 Å, 1 Ta at 2.02 Å, 1 Na at 2.38 Å
O ×1; neighbours 1 Si at 1.66 Å, 1 Ta at 2.01 Å, 2 Na at 2.32–2.56 Å
O ×1; neighbours 1 Si at 1.64 Å, 1 Ta at 2.00 Å, 2 Na at 2.24–2.78 Å
O ×1; neighbours 1 Si at 1.67 Å, 1 Ta at 2.05 Å, 2 Na at 2.22–2.44 Å
O ×1; neighbours 1 P at 1.58 Å, 1 Ta at 2.06 Å, 3 Na at 2.40–2.97 Å
O ×1; neighbours 1 Si at 1.68 Å, 1 Ta at 1.97 Å, 1 Na at 2.43 Å
Volume 266.3 Å³ per formula unit, formation energy -58.11 eV per formula unit

---

Na7La2Ta2Si5PO24
Space group P1 (No. 1), 123 atoms in the conventional cell
Cell: a = 9.027 Å, b = 9.055 Å, c = 22.154 Å, α = 88.97 °, β = 89.77 °, γ = 60.46 °
Na: neighbours 5 to 9 O at 2.18–3.04 Å
La: neighbours 8 to 9 O at 2.25–3.30 Å
Ta: neighbours 6 to 7 O at 1.92–2.19 Å
Si: neighbours 4 O at 1.55–1.73 Å
P: neighbours 4 O at 1.49–1.59 Å
O: neighbours 0 to 1 Si at 1.55–1.73 Å, 0 to 3 Na at 2.18–3.04 Å, 0 to 2 La at 2.25–3.30 Å, 0 to 1 Ta at 1.92–2.19 Å, 0 to 1 P at 1.49–1.59 Å
Volume 525.0 Å³ per formula unit, formation energy -119.77 eV per formula unit

---

Na3LaTaSi2PO12
Space group Cc (No. 9), 240 atoms in the conventional cell
Cell: a = 15.804 Å, b = 26.754 Å, c = 9.113 Å, β = 125.09 °
Na ×4; neighbours 4 O at 2.24–2.85 Å
Na ×4; neighbours 6 O at 2.26–3.02 Å
Na ×4; neighbours 4 O at 2.23–2.37 Å
Na ×4; neighbours 5 O at 2.21–2.71 Å
Na ×4; neighbours 7 O at 2.31–2.77 Å
Na ×4; neighbours 7 O at 2.40–2.92 Å
Na ×4; neighbours 6 O at 2.19–2.71 Å
Na ×4; neighbours 7 O at 2.32–2.74 Å
Na ×4; neighbours 7 O at 2.22–2.96 Å
La ×4; neighbours 8 O at 2.21–2.99 Å
La ×4; neighbours 7 O at 2.28–2.73 Å
La ×4; neighbours 7 O at 2.24–3.36 Å
Ta ×4; neighbours 6 O at 1.92–2.16 Å
Ta ×4; neighbours 6 O at 1.92–2.13 Å
Ta ×4; neighbours 6 O at 1.91–2.09 Å
Si ×4; neighbours 4 O at 1.58–1.68 Å
Si ×4; neighbours 4 O at 1.59–1.66 Å
Si ×4; neighbours 4 O at 1.57–1.70 Å
Si ×4; neighbours 4 O at 1.59–1.71 Å
Si ×4; neighbours 4 O at 1.57–1.70 Å
Si ×4; neighbours 4 O at 1.57–1.70 Å
P ×4; neighbours 4 O at 1.49–1.58 Å
P ×4; neighbours 4 O at 1.50–1.58 Å
P ×4; neighbours 4 O at 1.50–1.57 Å
O ×4; neighbours 1 Si at 1.67 Å, 1 Ta at 1.94 Å, 2 Na at 2.54–2.71 Å
O ×4; neighbours 1 Si at 1.69 Å, 1 Ta at 2.00 Å, 3 Na at 2.29–2.73 Å
O ×4; neighbours 1 Si at 1.66 Å, 1 Ta at 1.92 Å, 1 Na at 2.43 Å
O ×4; neighbours 1 Si at 1.59 Å, 3 Na at 2.39–2.76 Å, 1 La at 2.55 Å
O ×4; neighbours 1 Si at 1.60 Å, 2 Na at 2.21–2.26 Å, 1 La at 2.49 Å
O ×4; neighbours 1 Si at 1.61 Å, 1 La at 2.36 Å, 3 Na at 2.39–2.96 Å
O ×4; neighbours 1 P at 1.52 Å, 2 La at 2.63–2.73 Å
O ×4; neighbours 1 P at 1.50 Å, 1 La at 2.36 Å, 1 Na at 2.40 Å
O ×4; neighbours 1 P at 1.49 Å, 1 La at 2.34 Å, 1 Na at 2.70 Å
O ×4; neighbours 1 P at 1.56 Å, 1 Ta at 2.11 Å, 1 Na at 2.58 Å, 1 La at 2.99 Å
O ×4; neighbours 1 P at 1.57 Å, 1 Ta at 2.06 Å, 1 Na at 2.37 Å
O ×4; neighbours 1 P at 1.58 Å, 1 Ta at 2.02 Å
O ×4; neighbours 1 Si at 1.64 Å, 1 Ta at 1.98 Å, 1 Na at 2.27 Å
O ×4; neighbours 1 Si at 1.66 Å, 1 Ta at 1.98 Å, 2 Na at 2.56–2.71 Å
O ×4; neighbours 1 Si at 1.70 Å, 1 Ta at 1.95 Å
O ×4; neighbours 1 Si at 1.59 Å, 1 Na at 2.27 Å, 1 La at 2.34 Å
O ×4; neighbours 1 Si at 1.57 Å, 1 Na at 2.23 Å, 1 La at 2.31 Å
O ×4; neighbours 1 Si at 1.59 Å, 2 Na at 2.32–2.34 Å, 1 La at 2.36 Å
O ×4; neighbours 1 Si at 1.58 Å, 1 La at 2.21 Å, 1 Na at 2.22 Å
O ×4; neighbours 1 Si at 1.62 Å, 2 Na at 2.24–2.43 Å, 1 La at 2.33 Å
O ×4; neighbours 1 Si at 1.57 Å, 1 Na at 2.19 Å, 1 La at 2.30 Å
O ×4; neighbours 1 Si at 1.71 Å, 1 Ta at 1.92 Å, 1 Na at 2.77 Å
O ×4; neighbours 1 Si at 1.70 Å, 1 Ta at 1.91 Å, 2 Na at 2.66–2.92 Å
O ×4; neighbours 1 Si at 1.70 Å, 1 Ta at 1.92 Å, 1 Na at 2.74 Å
O ×4; neighbours 1 Si at 1.68 Å, 1 Ta at 1.95 Å
O ×4; neighbours 1 Si at 1.65 Å, 1 Ta at 2.03 Å, 1 Na at 2.38 Å, 1 La at 3.36 Å
O ×4; neighbours 1 Si at 1.70 Å, 1 Ta at 1.95 Å, 1 Na at 2.26 Å
O ×4; neighbours 1 Si at 1.60 Å, 1 La at 2.43 Å, 2 Na at 2.45–2.49 Å
O ×4; neighbours 1 Si at 1.57 Å, 1 La at 2.24 Å, 1 Na at 2.31 Å
O ×4; neighbours 1 Si at 1.57 Å, 1 Na at 2.22 Å, 1 La at 2.28 Å
O ×4; neighbours 1 P at 1.54 Å, 1 Ta at 2.16 Å, 2 Na at 2.33–2.46 Å
O ×4; neighbours 1 P at 1.58 Å, 1 Ta at 2.13 Å, 2 Na at 2.31–3.02 Å, 1 La at 2.94 Å
O ×4; neighbours 1 P at 1.56 Å, 1 Ta at 2.09 Å, 2 Na at 2.27–2.60 Å
O ×4; neighbours 1 P at 1.53 Å, 3 Na at 2.40–2.85 Å, 1 La at 2.44 Å
O ×4; neighbours 1 P at 1.50 Å, 2 Na at 2.26–2.71 Å, 1 La at 2.63 Å
O ×4; neighbours 1 P at 1.52 Å, 3 Na at 2.38–2.57 Å, 1 La at 2.75 Å
Volume 262.7 Å³ per formula unit, formation energy -58.13 eV per formula unit

---

Na4LaTa3Si4P2O24
Space group P1 (No. 1), 114 atoms in the conventional cell
Cell: a = 8.865 Å, b = 8.880 Å, c = 22.390 Å, α = 89.37 °, β = 89.45 °, γ = 60.55 °
Na: neighbours 6 to 8 O at 2.26–3.03 Å
La: neighbours 6 O at 2.25–2.58 Å
Ta: neighbours 6 O at 1.89–2.15 Å
Si: neighbours 4 O at 1.58–1.69 Å
P: neighbours 4 O at 1.50–1.58 Å
O: neighbours 0 to 1 P at 1.50–1.58 Å, 0 to 1 La at 2.25–2.58 Å, 0 to 3 Na at 2.26–3.03 Å, 0 to 1 Si at 1.58–1.69 Å, 0 to 1 Ta at 1.89–2.15 Å
Volume 511.5 Å³ per formula unit, formation energy -111.87 eV per formula unit

---

Na6La3TaSi2P4O24
Space group P1 (No. 1), 120 atoms in the conventional cell
Cell: a = 9.066 Å, b = 9.172 Å, c = 23.009 Å, α = 89.44 °, β = 89.12 °, γ = 61.90 °
Na: neighbours 4 to 8 O at 2.18–3.05 Å
La: neighbours 6 to 8 O at 2.26–3.29 Å
Ta: neighbours 6 O at 1.87–2.15 Å
Si: neighbours 4 O at 1.58–1.71 Å
P: neighbours 4 O at 1.51–1.59 Å
O: neighbours 0 to 1 Si at 1.58–1.71 Å, 0 to 3 Na at 2.18–3.05 Å, 0 to 2 La at 2.26–3.29 Å, 0 to 1 P at 1.51–1.59 Å, 0 to 1 Ta at 1.87–2.15 Å
Volume 562.5 Å³ per formula unit, formation energy -118.24 eV per formula unit

---

Na8La3TaSi4P2O24
Space group P1 (No. 1), 126 atoms in the conventional cell
Cell: a = 9.108 Å, b = 9.184 Å, c = 22.970 Å, α = 89.36 °, β = 89.85 °, γ = 60.35 °
Na: neighbours 4 to 8 O at 2.17–3.04 Å
La: neighbours 6 to 8 O at 2.25–3.37 Å
Ta: neighbours 6 O at 1.89–2.11 Å
Si: neighbours 4 O at 1.58–1.71 Å
P: neighbours 4 O at 1.51–1.58 Å
O: neighbours 0 to 1 P at 1.51–1.58 Å, 0 to 4 Na at 2.17–3.04 Å, 0 to 2 La at 2.25–3.37 Å, 0 to 1 Si at 1.58–1.71 Å, 0 to 1 Ta at 1.89–2.11 Å
Volume 556.5 Å³ per formula unit, formation energy -124.14 eV per formula unit

---

Na7La3TaSi3P3O24
Space group P1 (No. 1), 123 atoms in the conventional cell
Cell: a = 9.203 Å, b = 9.240 Å, c = 22.153 Å, α = 90.28 °, β = 90.05 °, γ = 119.87 °
Na: neighbours 5 to 8 O at 2.17–3.01 Å
La: neighbours 7 to 9 O at 2.27–3.38 Å
Ta: neighbours 6 O at 1.88–2.15 Å
Si: neighbours 4 O at 1.59–1.71 Å
P: neighbours 4 O at 1.50–1.59 Å
O: neighbours 0 to 1 P at 1.50–1.59 Å, 0 to 2 La at 2.27–3.38 Å, 0 to 4 Na at 2.17–3.01 Å, 0 to 1 Si at 1.59–1.71 Å, 0 to 1 Ta at 1.88–2.15 Å
Volume 544.6 Å³ per formula unit, formation energy -121.30 eV per formula unit

---

Na5La2Ti2SiP5O24
Space group P1 (No. 1), 117 atoms in the conventional cell
Cell: a = 8.884 Å, b = 8.888 Å, c = 22.100 Å, α = 89.44 °, β = 89.94 °, γ = 60.34 °
Na: neighbours 5 to 8 O at 2.21–3.00 Å
La: neighbours 6 to 8 O at 2.22–3.39 Å
Ti: neighbours 5 to 6 O at 1.79–2.13 Å
Si: neighbours 4 O at 1.59–1.70 Å
P: neighbours 4 O at 1.49–1.64 Å
O: neighbours 0 to 1 P at 1.49–1.64 Å, 0 to 3 Na at 2.21–3.00 Å, 0 to 2 La at 2.22–3.39 Å, 0 to 1 Ti at 1.79–2.13 Å, 0 to 1 Si at 1.59–1.70 Å
Volume 505.4 Å³ per formula unit, formation energy -112.82 eV per formula unit

# Crystal structures (±0.7 kcal/mol per atom)

Na4LaTiSi2PO12
Space group Cc (No. 9), 84 atoms in the conventional cell
Cell: a = 15.765 Å, b = 9.032 Å, c = 8.751 Å, β = 123.23 °
Na ×4 at 0.8376 0.3923 0.3815
Na ×4 at 0.9728 0.9036 0.7797
Na ×4 at 0.1746 0.4151 0.1240
Na ×4 at 0.2246 0.2780 0.4873
La ×4 at 0.0886 0.2612 0.6920
Ti ×4 at 0.8800 0.7366 0.3226
Si ×4 at 0.9931 0.5515 0.7421
Si ×4 at 0.8454 0.0636 0.4597
P ×4 at 0.1714 0.0709 0.0361
O ×4 at 0.2089 0.0866 0.9109
O ×4 at 0.1103 0.5146 0.8181
O ×4 at 0.9618 0.0892 0.5328
O ×4 at 0.8367 0.8812 0.1340
O ×4 at 0.9367 0.6120 0.2129
O ×4 at 0.0795 0.8267 0.4662
O ×4 at 0.7611 0.8543 0.7737
O ×4 at 0.9812 0.3434 0.3750
O ×4 at 0.1505 0.0912 0.5477
O ×4 at 0.7581 0.6299 0.2298
O ×4 at 0.9428 0.6280 0.5383
O ×4 at 0.8342 0.8809 0.4356
Volume 260.6 Å³ per formula unit, formation energy -1400 kcal/mol

Na3LaTiSiP2O12
Space group Cc (No. 9), 80 atoms in the conventional cell
Cell: a = 15.543 Å, b = 8.482 Å, c = 10.092 Å, β = 128.83 °
Na ×4 at 0.7236 0.2291 0.9888
Na ×4 at 0.4568 0.0547 0.6533
Na ×4 at 0.2180 0.9305 0.3602
La ×4 at 0.6247 0.2606 0.5583
Ti ×4 at 0.9264 0.8220 0.9165
Si ×4 at 0.6609 0.8784 0.7405
P ×4 at 0.4817 0.4399 0.7235
P ×4 at 0.8548 0.4511 0.7970
O ×4 at 0.6215 0.0586 0.7101
O ×4 at 0.8820 0.6023 0.9073
O ×4 at 0.4200 0.5552 0.5740
O ×4 at 0.4988 0.5132 0.8803
O ×4 at 0.8049 0.3350 0.8489
O ×4 at 0.7717 0.8643 0.7544
O ×4 at 0.7655 0.4936 0.6106
O ×4 at 0.6794 0.8072 0.9042
O ×4 at 0.4598 0.8913 0.8338
O ×4 at 0.5691 0.7564 0.5807
O ×4 at 0.5861 0.3876 0.7549
O ×4 at 0.4143 0.2934 0.7026
Volume 259.1 Å³ per formula unit, formation energy -1333 kcal/mol

Na5La2Zr2SiP5O24
Space group P1 (No. 1), 117 atoms in the conventional cell
Cell: a = 8.978 Å, b = 8.996 Å, c = 22.636 Å, α = 91.22 °, β = 90.16 °, γ = 119.55 °
Na: neighbours 4 to 8 O at 2.22–3.05 Å
La: neighbours 6 to 8 O at 2.21–3.07 Å
Zr: neighbours 6 to 8 O at 1.97–2.52 Å
Si: neighbours 4 O at 1.59–1.67 Å
P: neighbours 4 O at 1.51–1.58 Å
O: neighbours 0 to 1 P at 1.51–1.58 Å, 0 to 3 Na at 2.22–3.05 Å, 0 to 2 La at 2.21–3.07 Å, 0 to 1 Zr at 1.97–2.52 Å, 0 to 1 Si at 1.59–1.67 Å
Volume 530.0 Å³ per formula unit, formation energy -2695 kcal/mol

Na3LaZrSiP2O12
Space group Cc (No. 9), 80 atoms in the conventional cell
Cell: a = 15.911 Å, b = 9.209 Å, c = 9.128 Å, β = 124.20 °
Na ×4 at 0.7472 0.2920 0.5006
Na ×4 at 0.0075 0.3801 0.7525
Na ×4 at 0.3248 0.5639 0.8980
La ×4 at 0.8943 0.2671 0.3496
Zr ×4 at 0.0997 0.2409 0.1450
Si ×4 at 0.8538 0.6276 0.4403
P ×4 at 0.0001 0.0460 0.7725
P ×4 at 0.1462 0.5853 0.0482
O ×4 at 0.8524 0.4572 0.4810
O ×4 at 0.1554 0.4176 0.0557
O ×4 at 0.0509 0.9295 0.7219
O ×4 at 0.4476 0.4753 0.8494
O ×4 at 0.2376 0.6457 0.2189
O ×4 at 0.7489 0.6762 0.2519
O ×4 at 0.1350 0.6350 0.8740
O ×4 at 0.8581 0.7369 0.5801
O ×4 at 0.0527 0.6287 0.0425
O ×4 at 0.9596 0.6682 0.4531
O ×4 at 0.9236 0.1366 0.6106
O ×4 at 0.0849 0.1469 0.9140
Volume 276.6 Å³ per formula unit, formation energy -1365 kcal/mol